# Crystal structure (calculated, from a machine-learned potential, ±0.03 eV per atom)

Sr2CrSbO6
Space group C2/m (No. 12), 20 atoms in the conventional cell
Cell: a = 9.594 Å, b = 5.533 Å, c = 5.576 Å, β = 125.54 °
Sr ×4 at 0.7497 0.0000 0.2474; neighbours 12 O at 2.52–3.06 Å
Cr ×2 at 0.5000 0.5000 0.0000; neighbours 6 O at 1.98 Å
Sb ×2 at 0.5000 0.0000 0.5000; neighbours 6 O at 1.96 Å
O ×4 at 0.7514 0.5000 0.3019; neighbours 1 Sb at 1.96 Å, 1 Cr at 1.98 Å, 4 Sr at 2.52–3.06 Å
O ×8 at 0.4735 0.7510 0.2253; neighbours 1 Sb at 1.96 Å, 1 Cr at 1.99 Å, 4 Sr at 2.62–2.93 Å
Volume 120.4 Å³ per formula unit, formation energy −26.37 eV per formula unit